# Relaxed crystal structures (computed, machine-learned potential, ±0.05 eV per atom)

LiScB4H16
Space group Ccc2 (No. 37), 88 atoms in the conventional cell
Cell: a = 7.868 Å, b = 8.699 Å, c = 11.612 Å
Li ×4 at 0.5000 0.5000 0.4643; neighbours 6 H at 1.91–1.99 Å, 2 B at 2.30 Å
Sc ×4 at 0.5000 0.0000 0.2321; neighbours 10 H at 2.06–2.10 Å, 4 B at 2.25–2.48 Å
B ×8 at 0.7540 0.9779 0.8581; neighbours 4 H at 1.21–1.23 Å, 1 Li at 2.30 Å, 1 Sc at 2.48 Å
B ×8 at 0.5131 0.2238 0.6357; neighbours 4 H at 1.19–1.24 Å, 1 Sc at 2.25 Å
H ×8 at 0.7577 0.0237 0.7576; neighbours 1 B at 1.23 Å, 1 Sc at 2.06 Å
H ×8 at 0.5515 0.2369 0.7381; neighbours 1 B at 1.23 Å, 1 Sc at 2.10 Å
H ×8 at 0.7748 0.0879 0.9211; neighbours 1 B at 1.22 Å, 1 Li at 1.99 Å
H ×8 at 0.6089 0.1225 0.5975; neighbours 1 B at 1.24 Å, 1 Sc at 2.08 Å
H ×8 at 0.8591 0.8775 0.8665; neighbours 1 B at 1.21 Å, 1 Li at 1.91 Å
H ×8 at 0.5238 0.3429 0.5855; neighbours 1 B at 1.19 Å, 1 Li at 1.97 Å
H ×8 at 0.6155 0.9190 0.8808; neighbours 1 B at 1.23 Å, 1 Sc at 2.07 Å
H ×8 at 0.3700 0.1657 0.6340; neighbours 1 B at 1.23 Å, 1 Sc at 2.10 Å
Volume 198.7 Å³ per formula unit, formation energy -6.01 eV per formula unit

Li2MnVO4
Space group C2/c (No. 15), 32 atoms in the conventional cell
Cell: a = 8.084 Å, b = 8.110 Å, c = 5.905 Å, β = 132.45 °
Li ×4 at 0.2500 0.7500 0.0000; neighbours 6 O at 2.11–2.13 Å
Li ×4 at 0.5000 0.0000 0.5000; neighbours 6 O at 2.06–2.28 Å
Mn ×4 at 0.7500 0.7500 0.0000; neighbours 6 O at 1.93–2.23 Å
V ×4 at 0.5000 0.5000 0.0000; neighbours 6 O at 1.98–2.08 Å
O ×8 at 0.5169 0.7440 0.0104; neighbours 2 Mn at 1.93–2.23 Å, 1 V at 1.98 Å, 3 Li at 2.08–2.13 Å
O ×8 at 0.2339 0.0102 0.9769; neighbours 1 Mn at 1.95 Å, 2 V at 1.99–2.08 Å, 3 Li at 2.06–2.28 Å
Volume 71.4 Å³ per formula unit, formation energy -18.78 eV per formula unit

Mg6TiMn
Space group Amm2 (No. 38), 16 atoms in the conventional cell
Cell: a = 4.909 Å, b = 6.152 Å, c = 10.934 Å
Mg ×4 at 0.0000 0.7413 0.0823; neighbours 8 Mg at 2.97–3.18 Å, 2 Mn at 2.98–3.29 Å, 2 Ti at 3.07 Å
Mg ×2 at 0.0000 0.0000 0.3295; neighbours 10 Mg at 3.03–3.14 Å, 2 Mn at 3.08 Å
Mg ×4 at 0.5000 0.2568 0.4198; neighbours 8 Mg at 2.99–3.19 Å, 2 Ti at 3.01–3.26 Å, 2 Mn at 3.08 Å
Mg ×2 at 0.5000 0.0000 0.1667; neighbours 10 Mg at 3.03–3.19 Å, 2 Ti at 3.08 Å
Ti ×2 at 0.5000 0.5000 0.1811; neighbours 2 Mn at 2.88 Å, 10 Mg at 3.01–3.26 Å
Mn ×2 at 0.0000 0.5000 0.3184; neighbours 2 Ti at 2.88 Å, 10 Mg at 2.98–3.29 Å
Volume 165.1 Å³ per formula unit, formation energy 1.02 eV per formula unit

MnPt2Al
Space group Fm-3m (No. 225), 16 atoms in the conventional cell
Cell: a = 6.141 Å
Mn ×4 at 0.0000 0.0000 0.0000; neighbours 8 Pt at 2.66 Å, 6 Al at 3.07 Å
Al ×4 at 0.5000 0.0000 0.0000; neighbours 8 Pt at 2.66 Å, 6 Mn at 3.07 Å
Pt ×8 at 0.2500 0.7500 0.2500; neighbours 4 Al at 2.66 Å, 4 Mn at 2.66 Å, 6 Pt at 3.07 Å
Volume 57.9 Å³ per formula unit, formation energy -3.09 eV per formula unit
Same arrangement of atoms: ZrRh2In, Zr2RuCo, TaNb2Re, V2MnOs

TbAgZnAs2
Space group P3m1 (No. 156), 5 atoms in the conventional cell
Cell: a = 4.203 Å, c = 6.799 Å
Tb ×1 at 0.0000 0.0000 0.9865; neighbours 6 As at 2.86–2.97 Å, 3 Ag at 3.43 Å, 3 Zn at 3.61 Å, 6 Tb at 4.20 Å
Zn ×1 at 0.6667 0.3333 0.3791; neighbours 4 As at 2.61–2.62 Å, 3 Ag at 2.97 Å, 3 Tb at 3.61 Å
Ag ×1 at 0.3333 0.6667 0.6303; neighbours 4 As at 2.59–2.66 Å, 3 Zn at 2.97 Å, 3 Tb at 3.43 Å
As ×1 at 0.3333 0.6667 0.2393; neighbours 3 Zn at 2.61 Å, 1 Ag at 2.66 Å, 3 Tb at 2.97 Å
As ×1 at 0.6667 0.3333 0.7648; neighbours 3 Ag at 2.59 Å, 1 Zn at 2.62 Å, 3 Tb at 2.86 Å
Volume 104.0 Å³ per formula unit, formation energy -3.74 eV per formula unit
Same arrangement of atoms: YbCuZnAs2, TbCuZnAs2, MgYAlGe2, PrAgZnAs2

MgNi2Zn
Space group Cm (No. 8), 8 atoms in the conventional cell
Cell: a = 9.170 Å, b = 2.795 Å, c = 4.281 Å, β = 109.79 °
Mg ×2 at 0.7403 0.0000 0.2061; neighbours 7 Ni at 2.54–2.61 Å, 2 Mg at 2.79 Å, 4 Zn at 2.83–2.92 Å
Zn ×2 at 0.0154 0.5000 0.5524; neighbours 7 Ni at 2.52–2.68 Å, 2 Zn at 2.79 Å, 4 Mg at 2.83–2.92 Å
Ni ×2 at 0.7578 0.5000 0.7132; neighbours 4 Ni at 2.50–2.79 Å, 3 Zn at 2.52–2.68 Å, 4 Mg at 2.54–2.58 Å
Ni ×2 at 0.9864 0.0000 0.0283; neighbours 4 Ni at 2.50–2.79 Å, 4 Zn at 2.56–2.58 Å, 3 Mg at 2.60–2.61 Å
Volume 51.6 Å³ per formula unit, formation energy -0.58 eV per formula unit

---

# Relaxed crystal structure (±0.7 kcal/mol per atom)

### Cu2HgSnSe4
Space group I-42m (No. 121), 16 atoms in the conventional cell
Cell: a = 5.815 Å, c = 11.384 Å
Cu ×4 at 0.0000 0.5000 0.2500; neighbours 4 Se at 2.41 Å
Sn ×2 at 0.5000 0.5000 0.0000; neighbours 4 Se at 2.55 Å
Hg ×2 at 0.0000 0.0000 0.0000; neighbours 4 Se at 2.64 Å
Se ×8 at 0.2574 0.2574 0.1390; neighbours 2 Cu at 2.41 Å, 1 Sn at 2.55 Å, 1 Hg at 2.64 Å
Volume 192.5 Å³ per formula unit, formation energy −71 kcal/mol